Relaxed crystal structures (calculated, from a machine-learned potential, ±0.03 eV/atom)

### Cs2As2OF10
Space group P2_1/m (No. 11), 30 atoms in the conventional cell
Cell: a = 5.513 Å, b = 10.555 Å, c = 9.027 Å, β = 104.82 °
Cs ×4 at 0.8194 0.9861 0.2461; neighbours 12 F at 3.08–3.62 Å, 1 O at 3.35 Å
As ×2 at 0.4916 0.2500 0.4821; neighbours 5 F at 1.73 Å, 1 O at 1.76 Å
As ×2 at 0.2747 0.2500 0.1141; neighbours 5 F at 1.72–1.75 Å, 1 O at 1.75 Å
O ×2 at 0.5049 0.2500 0.2890; neighbours 2 As at 1.75 Å, 2 Cs at 3.35 Å
F ×4 at 0.2644 0.1328 0.4541; neighbours 1 As at 1.73 Å, 2 Cs at 3.10–3.12 Å
F ×4 at 0.7335 0.9157 0.8927; neighbours 1 As at 1.75 Å, 3 Cs at 3.16–3.21 Å
F ×4 at 0.7235 0.3650 0.5230; neighbours 1 As at 1.73 Å, 2 Cs at 3.11 Å
F ×2 at 0.0213 0.2500 0.1927; neighbours 1 As at 1.72 Å, 2 Cs at 3.08 Å
F ×2 at 0.4882 0.7500 0.9788; neighbours 1 As at 1.72 Å, 4 Cs at 3.60–3.62 Å
F ×2 at 0.9364 0.7500 0.0661; neighbours 1 As at 1.74 Å, 2 Cs at 3.13 Å
F ×2 at 0.4911 0.2500 0.6745; neighbours 1 As at 1.74 Å, 2 Cs at 3.21 Å
Volume 253.9 Å³ per formula unit, formation energy −2.572 eV/atom

---

### CsB6Br6
Space group R-3 (No. 148), 156 atoms in the conventional cell
Cell: a = 9.766 Å, c = 46.447 Å
Cs ×6 at 0.0000 0.0000 0.6268; neighbours 12 Br at 3.66–3.94 Å
Cs ×6 at 0.6667 0.3333 0.5454; neighbours 9 Br at 3.62–4.31 Å
B ×18 at 0.3103 0.5516 0.6377; neighbours 5 B at 1.77–1.79 Å, 1 Br at 1.94 Å
B ×18 at 0.6287 0.1479 0.3403; neighbours 5 B at 1.77–1.79 Å, 1 Br at 1.95 Å
B ×18 at 0.1358 0.1918 0.5069; neighbours 5 B at 1.78 Å, 1 Br at 1.95 Å
B ×18 at 0.1183 0.0347 0.5288; neighbours 5 B at 1.78 Å, 1 Br at 1.95 Å
Br ×18 at 0.1802 0.2532 0.4378; neighbours 1 B at 1.95 Å, 2 Cs at 3.62–3.72 Å
Br ×18 at 0.3515 0.4158 0.3500; neighbours 1 B at 1.95 Å, 2 Cs at 3.66–3.94 Å
Br ×18 at 0.7128 0.5793 0.3955; neighbours 1 B at 1.94 Å, 1 Cs at 3.78 Å
Br ×18 at 0.8819 0.2917 0.4841; neighbours 1 B at 1.95 Å, 2 Cs at 3.68–4.31 Å
Volume 319.7 Å³ per formula unit, formation energy −0.795 eV/atom
Same arrangement of atoms: CsB6Cl6, CsB6I6

---

### CoBr2
Space group P-3m1 (No. 164), 3 atoms in the conventional cell
Cell: a = 3.721 Å, c = 6.099 Å
Co ×1 at 0.0000 0.0000 0.0000; neighbours 6 Br at 2.58 Å
Br ×2 at 0.3333 0.6667 0.2351; neighbours 3 Co at 2.58 Å
Volume 73.1 Å³ per formula unit, formation energy −0.700 eV/atom
Same arrangement of atoms: TiBr2, CrS2, CrTe2, VCl2